Relaxed crystal structures (calculated, ±1.2 kcal/mol per atom)

Rb2CoAuF6
Space group I4/mmm (No. 139), 20 atoms in the conventional cell
Cell: a = 5.878 Å, c = 9.208 Å
Rb ×4 at 0.5000 0.0000 0.2500; neighbours 12 F at 2.96–3.10 Å
Co ×2 at 0.0000 0.0000 0.0000; neighbours 6 F at 1.95–2.06 Å
Au ×2 at 0.5000 0.5000 0.0000; neighbours 4 F at 2.09 Å
F ×8 at 0.7481 0.2519 0.5000; neighbours 1 Co at 2.06 Å, 1 Au at 2.09 Å, 4 Rb at 3.10 Å
F ×4 at 0.0000 0.0000 0.2118; neighbours 1 Co at 1.95 Å, 4 Rb at 2.96 Å
Volume 159.1 Å³ per formula unit, formation energy −500 kcal/mol
Same arrangement of atoms: K2NiAuF6, Rb2NiAuF6

---

CoAuO2
Space group R-3m (No. 166), 12 atoms in the conventional cell
Cell: a = 2.877 Å, c = 18.042 Å
Co ×3 at 0.6667 0.3333 0.8333; neighbours 6 O at 1.91 Å
Au ×3 at 0.0000 0.0000 0.0000; neighbours 2 O at 2.06 Å
O ×6 at 0.0000 0.0000 0.8858; neighbours 3 Co at 1.91 Å, 1 Au at 2.06 Å
Volume 43.1 Å³ per formula unit, formation energy −81 kcal/mol
Same arrangement of atoms: CrAuO2

---

CrAu
Space group R-3m (No. 166), 6 atoms in the conventional cell
Cell: a = 2.857 Å, c = 13.490 Å
Cr ×3 at 0.0000 0.0000 0.5000; neighbours 6 Au at 2.79 Å, 6 Cr at 2.86 Å
Au ×3 at 0.3333 0.6667 0.6667; neighbours 6 Cr at 2.79 Å, 6 Au at 2.86 Å
Volume 31.8 Å³ per formula unit, formation energy 11 kcal/mol
Same arrangement of atoms: TcPt, InPb, TaPd, VNi

---

Na2CrAuF6
Space group Fm-3m (No. 225), 40 atoms in the conventional cell
Cell: a = 8.522 Å
Na ×8 at 0.2500 0.2500 0.2500
Cr ×4 at 0.5000 0.0000 0.0000; neighbours 6 F at 1.89 Å
Au ×4 at 0.0000 0.0000 0.0000; neighbours 6 F at 2.37 Å
F ×24 at 0.2219 0.0000 0.5000; neighbours 1 Cr at 1.89 Å, 1 Au at 2.37 Å
Volume 154.7 Å³ per formula unit, formation energy −520 kcal/mol
Same arrangement of atoms: RbNa2CrF6, KTl2ScF6

---

Rb2CrAuF6
Space group Fm-3m (No. 225), 40 atoms in the conventional cell
Cell: a = 8.651 Å
Rb ×8 at 0.7500 0.7500 0.7500; neighbours 12 F at 3.07 Å
Cr ×4 at 0.5000 0.5000 0.0000; neighbours 6 F at 1.90 Å
Au ×4 at 0.5000 0.0000 0.0000
F ×24 at 0.7201 0.5000 0.0000; neighbours 1 Cr at 1.90 Å, 4 Rb at 3.07 Å
Volume 161.9 Å³ per formula unit, formation energy −571 kcal/mol

---

CrAuO2
Space group R-3m (No. 166), 12 atoms in the conventional cell
Cell: a = 2.988 Å, c = 18.249 Å
Cr ×3 at 0.3333 0.6667 0.1667; neighbours 6 O at 1.99 Å
Au ×3 at 0.0000 0.0000 0.0000; neighbours 2 O at 2.06 Å
O ×6 at 0.6667 0.3333 0.2206; neighbours 3 Cr at 1.99 Å, 1 Au at 2.06 Å
Volume 47.0 Å³ per formula unit, formation energy −139 kcal/mol
Same arrangement of atoms: PdCrO2, CuGaO2